Lowest-energy products of mixtures of solids, 0 K (calculated)

B2S3 + Ag2S: no products of lower energy found
SrCl2 + ScCl3: no products of lower energy found
MoF6 + AlF3: no products of lower energy found
2 HCl + Eu -> H2 + EuCl2   -140 ± 6 kcal/mol
SiF4 + Ga: no products of lower energy found
3 K2O + 2 Pr -> 6 K + Pr2O3   -179 ± 5 kcal/mol

---

Bond lengths by coordination number

bond       neighbours  average length, median (Å)  average length, middle 80% (Å)  crystals  example
B(III)–S   4           1.92                        1.91–1.95                       6         Li5B7S13
Al(III)–S  4           2.24                        2.23–2.26                       34        Nd9Al5S21
Ga(III)–S  4           2.28                        2.26–2.29                       60        LiGaS2
In(III)–S  4           2.45                        2.44–2.47                       36        Ag2AlInS4